Relaxed crystal structure (calculated, machine-learned potential, ±3 kJ/mol per atom)

### MgV4O5F7
Space group P1 (No. 1), 17 atoms in the conventional cell
Cell: a = 5.023 Å, b = 5.348 Å, c = 7.384 Å, α = 87.03 °, β = 89.14 °, γ = 88.80 °
Mg ×1 at 0.5152 0.0888 0.2921; neighbours 3 F at 1.95–2.12 Å, 3 O at 1.95–2.23 Å
V ×1 at 0.4603 0.5072 0.5151; neighbours 3 O at 1.63–2.07 Å, 3 F at 1.92–2.13 Å
V ×1 at 0.5021 0.4749 0.0213; neighbours 3 O at 1.68–2.09 Å, 3 F at 1.92–2.03 Å
V ×1 at 0.0199 0.0110 0.5121; neighbours 2 O at 1.81–1.93 Å, 4 F at 1.89–2.06 Å
V ×1 at 0.0127 0.9819 0.9859; neighbours 2 O at 1.65–1.97 Å, 4 F at 1.92–2.05 Å
O ×1 at 0.6976 0.1754 0.0629; neighbours 2 V at 1.88–1.97 Å, 1 Mg at 1.95 Å
O ×1 at 0.4038 0.4910 0.2395; neighbours 2 V at 1.68–2.07 Å, 1 Mg at 2.23 Å
O ×1 at 0.3186 0.1914 0.5285; neighbours 2 V at 1.81–1.84 Å, 1 Mg at 2.09 Å
O ×1 at 0.2709 0.7937 0.9487; neighbours 2 V at 1.65–2.09 Å
O ×1 at 0.2076 0.6944 0.5535; neighbours 2 V at 1.63–1.93 Å
F ×1 at 0.8668 0.0049 0.7470; neighbours 2 V at 1.89–1.92 Å
F ×1 at 0.7901 0.3021 0.4301; neighbours 2 V at 1.99–2.08 Å, 1 Mg at 2.12 Å
F ×1 at 0.7990 0.6875 0.0537; neighbours 2 V at 1.92–1.96 Å
F ×1 at 0.6980 0.8167 0.4293; neighbours 1 Mg at 1.95 Å, 2 V at 2.06–2.13 Å
F ×1 at 0.6071 0.4958 0.7541; neighbours 2 V at 1.92–2.03 Å
F ×1 at 0.2006 0.2922 0.9373; neighbours 2 V at 1.94 Å
F ×1 at 0.1423 0.9910 0.2477; neighbours 1 Mg at 1.99 Å, 2 V at 2.05 Å
Volume 198.0 Å³ per formula unit, formation energy -4664 kJ/mol

Relaxed crystal structures (±1.2 kcal/mol per atom)

Li3VO4
Space group Pnma (No. 62), 32 atoms in the conventional cell
Cell: a = 10.785 Å, b = 6.282 Å, c = 5.035 Å
Li ×8 at 0.8334 0.4956 0.1885; neighbours 4 O at 1.93–2.00 Å
Li ×4 at 0.5789 0.2500 0.3059; neighbours 4 O at 1.93–2.02 Å
V ×4 at 0.5858 0.7500 0.1830; neighbours 4 O at 1.71 Å
O ×4 at 0.5638 0.2500 0.7062; neighbours 1 V at 1.71 Å, 3 Li at 1.95–2.02 Å
O ×4 at 0.9137 0.2500 0.3415; neighbours 1 V at 1.72 Å, 3 Li at 1.93 Å
O ×8 at 0.1617 0.9731 0.2073; neighbours 1 V at 1.71 Å, 3 Li at 1.94–2.00 Å
Volume 85.3 Å³ per formula unit, formation energy -463 kcal/mol

---

Mn3Fe2N4
Space group C2/c (No. 15), 36 atoms in the conventional cell
Cell: a = 9.514 Å, b = 7.116 Å, c = 5.530 Å, β = 90.57 °
Mn ×8 at 0.1219 0.8848 0.9747; neighbours 5 N at 2.06–2.26 Å, 1 Mn at 2.64 Å, 2 Fe at 2.69 Å
Mn ×4 at 0.5000 0.0994 0.7500; neighbours 6 N at 2.11–2.24 Å, 4 Fe at 2.55–2.73 Å, 2 Mn at 2.64 Å
Fe ×8 at 0.3146 0.8610 0.6205; neighbours 4 N at 1.91–1.97 Å, 1 Fe at 2.40 Å, 4 Mn at 2.55–2.73 Å
N ×8 at 0.6093 0.3380 0.5793; neighbours 2 Fe at 1.94–1.97 Å, 4 Mn at 2.06–2.24 Å
N ×8 at 0.3584 0.9048 0.9533; neighbours 2 Fe at 1.91–1.95 Å, 4 Mn at 2.11–2.26 Å
Volume 93.6 Å³ per formula unit, formation energy -14 kcal/mol

---

MgAlPO5
Space group P2_1/c (No. 14), 32 atoms in the conventional cell
Cell: a = 7.083 Å, b = 10.302 Å, c = 5.431 Å, β = 98.52 °
Mg ×4 at 0.0153 0.1420 0.1160; neighbours 5 O at 2.01–2.10 Å
Al ×4 at 0.3602 0.1746 0.5580; neighbours 4 O at 1.73–1.76 Å
P ×4 at 0.7813 0.0985 0.5672; neighbours 4 O at 1.52 Å
O ×4 at 0.1102 0.5455 0.6884; neighbours 1 P at 1.53 Å, 2 Mg at 2.02–2.06 Å
O ×4 at 0.9143 0.3152 0.9399; neighbours 1 P at 1.53 Å, 2 Mg at 2.04–2.10 Å
O ×4 at 0.2856 0.0146 0.6074; neighbours 1 P at 1.53 Å, 1 Al at 1.76 Å
O ×4 at 0.2686 0.2191 0.2559; neighbours 2 Al at 1.73 Å, 1 Mg at 2.01 Å
O ×4 at 0.6090 0.1770 0.6190; neighbours 1 P at 1.52 Å, 1 Al at 1.74 Å
Volume 98.0 Å³ per formula unit, formation energy -573 kcal/mol

---

VO2F
Space group P1 (No. 1), 24 atoms in the conventional cell
Cell: a = 5.092 Å, b = 5.252 Å, c = 12.270 Å, α = 88.23 °, β = 89.84 °, γ = 61.15 °
V ×1 at 0.9575 0.9894 0.5065; neighbours 4 O at 1.63–2.01 Å, 2 F at 2.08–2.10 Å
V ×1 at 0.0065 0.0346 0.0075; neighbours 4 O at 1.63–1.98 Å, 2 F at 2.00–2.11 Å
V ×1 at 0.6211 0.7050 0.8414; neighbours 4 O at 1.62–2.19 Å, 2 F at 1.85–1.94 Å
V ×1 at 0.2918 0.3768 0.6614; neighbours 4 O at 1.61–2.18 Å, 2 F at 1.86–1.93 Å
V ×1 at 0.6558 0.6317 0.3278; neighbours 4 O at 1.64–2.16 Å, 2 F at 1.87 Å
V ×1 at 0.3720 0.3035 0.1606; neighbours 4 O at 1.63–1.97 Å, 2 F at 2.02–2.09 Å
O ×1 at 0.4278 0.9764 0.7575; neighbours 2 V at 1.62–2.18 Å
O ×1 at 0.7501 0.3493 0.4101; neighbours 2 V at 1.64–2.01 Å
O ×1 at 0.1278 0.1320 0.1159; neighbours 2 V at 1.66–1.94 Å
O ×1 at 0.9378 0.2959 0.9179; neighbours 2 V at 1.63–2.15 Å
O ×1 at 0.5207 0.5581 0.2177; neighbours 2 V at 1.66–1.97 Å
O ×1 at 0.5636 0.0394 0.2486; neighbours 2 V at 1.63–2.16 Å
O ×1 at 0.4107 0.7769 0.9512; neighbours 2 V at 1.66–1.98 Å
O ×1 at 0.7434 0.1314 0.6118; neighbours 2 V at 1.64–2.12 Å
O ×1 at 0.9675 0.5133 0.7181; neighbours 2 V at 1.61–2.19 Å
O ×1 at 0.5911 0.2062 0.0515; neighbours 2 V at 1.67–1.94 Å
O ×1 at 0.8005 0.8256 0.4459; neighbours 2 V at 1.63–2.12 Å
O ×1 at 0.2713 0.6469 0.5808; neighbours 2 V at 1.67–1.94 Å
F ×1 at 0.4929 0.4447 0.7812; neighbours 2 V at 1.93 Å
F ×1 at 0.2209 0.1764 0.5534; neighbours 2 V at 1.86–2.10 Å
F ×1 at 0.0435 0.5096 0.2772; neighbours 2 V at 1.87–2.09 Å
F ×1 at 0.2801 0.8779 0.3867; neighbours 2 V at 1.88–2.08 Å
F ×1 at 0.0610 0.6684 0.0823; neighbours 2 V at 2.00–2.02 Å
F ×1 at 0.8844 0.8304 0.8869; neighbours 2 V at 1.85–2.11 Å
Volume 47.9 Å³ per formula unit, formation energy -227 kcal/mol

---

Tm5Pb4
Space group Pnma (No. 62), 36 atoms in the conventional cell
Cell: a = 8.032 Å, b = 15.242 Å, c = 8.047 Å
Tm ×8 at 0.6170 0.6195 0.6569; neighbours 6 Pb at 3.03–3.18 Å, 9 Tm at 3.56–4.37 Å
Tm ×8 at 0.4534 0.6013 0.1734; neighbours 7 Pb at 3.07–3.94 Å, 10 Tm at 3.68–4.53 Å
Tm ×4 at 0.7828 0.7500 0.9970; neighbours 6 Pb at 3.05–3.18 Å, 8 Tm at 3.56–3.76 Å
Pb ×8 at 0.7244 0.4554 0.4730; neighbours 8 Tm at 3.03–3.94 Å
Pb ×4 at 0.4215 0.7500 0.8731; neighbours 8 Tm at 3.07–3.32 Å, 1 Pb at 3.16 Å
Pb ×4 at 0.6429 0.7500 0.3488; neighbours 8 Tm at 3.05–3.37 Å, 1 Pb at 3.16 Å
Volume 246.3 Å³ per formula unit, formation energy -147 kcal/mol

---

Cu5Se2Cl2O8
Space group P2_1/c (No. 14), 34 atoms in the conventional cell
Cell: a = 5.398 Å, b = 8.009 Å, c = 11.066 Å, β = 99.35 °
Cu ×4 at 0.4783 0.2918 0.1156; neighbours 3 O at 1.91–1.97 Å, 1 Cl at 2.26 Å
Cu ×4 at 0.5230 0.9242 0.1204; neighbours 5 O at 1.94–2.40 Å, 1 Cl at 2.69 Å
Cu ×2 at 0.0000 0.5000 0.5000; neighbours 4 O at 1.93–1.96 Å
Se ×4 at 0.1311 0.0934 0.2845; neighbours 3 O at 1.67–1.72 Å
Cl ×4 at 0.2804 0.6478 0.0273; neighbours 2 Cu at 2.26–2.69 Å
O ×4 at 0.3428 0.5581 0.7598; neighbours 1 Se at 1.72 Å, 2 Cu at 1.96 Å
O ×4 at 0.0838 0.5712 0.3417; neighbours 1 Se at 1.67 Å, 2 Cu at 1.96–2.40 Å
O ×4 at 0.2846 0.2300 0.7505; neighbours 1 Se at 1.71 Å, 2 Cu at 1.97–2.04 Å
O ×4 at 0.3280 0.3975 0.5266; neighbours 4 Cu at 1.91–1.97 Å
Volume 236.0 Å³ per formula unit, formation energy -345 kcal/mol

---

Ce7Pd3
Space group P6_3mc (No. 186), 20 atoms in the conventional cell
Cell: a = 10.170 Å, c = 6.329 Å
Ce ×2 at 0.3333 0.6667 0.4467; neighbours 3 Pd at 2.99 Å, 12 Ce at 3.61–3.95 Å
Ce ×6 at 0.1262 0.8738 0.2474; neighbours 4 Pd at 2.96–3.66 Å, 11 Ce at 3.68–3.87 Å
Ce ×6 at 0.5383 0.4617 0.4591; neighbours 4 Pd at 2.92–3.55 Å, 11 Ce at 3.44–3.95 Å
Pd ×6 at 0.8105 0.1895 0.1974; neighbours 9 Ce at 2.92–3.66 Å
Volume 283.4 Å³ per formula unit, formation energy -110 kcal/mol
Same arrangement of atoms: La7Pd3, Nd7Ni3, Sm7Rh3, Th7Pt3

---

K3WF6
Space group Fm-3m (No. 225), 40 atoms in the conventional cell
Cell: a = 8.968 Å
K ×8 at 0.7500 0.2500 0.2500; neighbours 12 F at 3.18 Å
K ×4 at 0.5000 0.5000 0.5000; neighbours 6 F at 2.44 Å
W ×4 at 0.0000 0.0000 0.0000; neighbours 6 F at 2.05 Å
F ×24 at 0.5000 0.7282 0.0000; neighbours 1 W at 2.05 Å, 5 K at 2.44–3.18 Å
Volume 180.3 Å³ per formula unit, formation energy -611 kcal/mol
Same arrangement of atoms: K3CeCl6, K3AlBr6, Eu3WO6, K3FeF6